Crystal structures of Be3Rh (computed, from a machine-learned potential, ±7 meV/atom)

a) I4/mmm, 37.6 Å³ per formula unit, energy above the lowest 4 meV/atom; a = 3.218 Å, c = 7.266 Å
   Be (0.500, 0.000, 0.750): 4 Be at 2.28 Å, 4 Rh at 2.43 Å
   Be (0.500, 0.500, 0.000): 4 Rh at 2.28 Å
   Rh (0.500, 0.500, 0.500): 12 Be at 2.28–2.43 Å, 4 Rh at 3.22 Å

b) P6_3/mmc, 37.1 Å³ per formula unit, energy above the lowest 0 meV/atom; a = 4.776 Å, c = 3.755 Å
   Be (0.161, 0.322, 0.250): 6 Be at 2.30 Å, 4 Rh at 2.36–2.39 Å
   Rh (0.333, 0.667, 0.750): 12 Be at 2.36–2.39 Å, 6 Rh at 3.34 Å

---

Crystal structures of Be2MnRu (±3 kJ/mol)

A) P4/mmm, 42.6 Å³ per formula unit, relative energy 11.7 kJ/mol; a = 3.799 Å, c = 2.950 Å
   Mn (0.500, 0.500, 0.000): 8 Be at 2.40 Å, 4 Ru at 2.69 Å, 2 Mn at 2.95 Å
   Be (0.000, 0.500, 0.500): 4 Mn at 2.40 Å, 4 Ru at 2.40 Å
   Ru (0.000, 0.000, 0.000): 8 Be at 2.40 Å, 4 Mn at 2.69 Å, 2 Ru at 2.95 Å

B) Fm-3m, 42.2 Å³ per formula unit, relative energy 0.0 kJ/mol; a = 5.527 Å
   Mn (0.500, 0.500, 0.000): 8 Be at 2.39 Å, 6 Ru at 2.76 Å
   Be (0.250, 0.750, 0.750): 4 Ru at 2.39 Å, 4 Mn at 2.39 Å
   Ru (0.000, 0.000, 0.500): 8 Be at 2.39 Å, 6 Mn at 2.76 Å

---

Mixtures of solids and their lowest-energy products at 0 K

BeS + OsS2: no products of lower energy found
IrSe2 + U -> Ir + USe2   -81 ± 4 kcal/mol
18 PdTe2 + 21 Cr -> 7 Cr3Te4 + 2 Pd9Te4   -150 ± 40 kcal/mol

---

BeS + CaS: no products of lower energy found
CaTe + Sc: no products of lower energy found
HoBr3 + Pr → Ho + PrBr3   -15 ± 2 kcal/mol
GdBr3 + BeBr2: no products of lower energy found
Nd2S3 + Tm → 2 NdS + TmS   -43 ± 5 kcal/mol
Cs2S + HfS2: no products of lower energy found
Sm2O3 + Mn: no products of lower energy found
3 PdI2 + 2 Lu → 3 Pd + 2 LuI3   -211 ± 5 kcal/mol
LiI + TaI5: no products of lower energy found
SrTe + Ho2Te3: no products of lower energy found

---

BeS + Pm -> Be + PmS   -2.12 ± 0.1 eV
4 Ga2O3 + 3 Zn -> 2 Ga + 3 ZnGa2O4   -0.80 ± 0.5 eV
PI3 + PrI3: no products of lower energy found
PdSe2 + GeSe2: no products of lower energy found
3 MoSe2 + 4 Lu -> 3 Mo + 2 Lu2Se3   -14.32 ± 0.5 eV
NbF5 + ZrF4: no products of lower energy found

---

BeS + Al2S3: no products of lower energy found
3 CdBr2 + 2 Ho -> 3 Cd + 2 HoBr3   -6.80 ± 0.2 eV
Gd2O3 + Co: no products of lower energy found
2 RuBr3 + 3 Sr -> 2 Ru + 3 SrBr2   -19.21 ± 0.2 eV
InF3 + SmF3: no products of lower energy found
AgBr + MgBr2: no products of lower energy found
ZnBr2 + 2 Li -> Zn + 2 LiBr   -3.82 ± 0.1 eV
Li2Se + Re: no products of lower energy found
EuCl2 + PaCl5: no products of lower energy found
CoI2 + Sn -> Co + SnI2   -0.65 ± 0.08 eV

---

Crystal structures of BeSO8 (±7 meV/atom)

a) P1, 120.4 Å³ per formula unit, energy above the lowest 0 meV/atom; a = 6.663 Å, b = 6.776 Å, c = 7.018 Å, α = 86.9 °, β = 62.9 °, γ = 61.0 °
   Be: 4 O at 1.61–1.68 Å
   S: 4 O at 1.40–1.61 Å
   O: 0 to 1 S at 1.40–1.61 Å, 0 to 1 Be at 1.61–1.68 Å, 0 to 1 O at 1.21–1.45 Å
b) P1, 153.1 Å³ per formula unit, energy above the lowest 465 meV/atom; a = 6.284 Å, b = 6.712 Å, c = 8.339 Å, α = 113.1 °, β = 107.3 °, γ = 90.1 °
   Be: 4 O at 1.57 Å
   S: 4 O at 1.46 Å
   O: 0 to 1 S at 1.46 Å, 0 to 1 O at 1.36 Å, 0 to 1 Be at 1.57 Å
c) I-4c2, 177.2 Å³ per formula unit, energy above the lowest 481 meV/atom; a = 7.893 Å, c = 11.380 Å
   Be: 4 O at 1.57 Å
   S: 4 O at 1.47 Å
   O: 0 to 1 S at 1.47 Å, 0 to 1 O at 1.36 Å, 0 to 1 Be at 1.57 Å

---

Reactions of solids, 0 K

3 BeS + 2 ScF3 → 3 BeF2 + Sc2S3
Formation energies (kJ/mol): BeS -257.7; ScF3 -1652.7; BeF2 -1035.1; Sc2S3 -1068.4.
ΔE = 3×(-1035.1) + 1×(-1068.4) − 3×(-257.7) − 2×(-1652.7) ≈ -95 ± 30 kJ/mol

MgSe + ZnCl2 → MgCl2 + ZnSe
Formation energies (kJ/mol): MgSe -294; ZnCl2 -420; MgCl2 -644; ZnSe -178.
ΔE = 1×(-644) + 1×(-178) − 1×(-294) − 1×(-420) = -108 ± 14 kJ/mol

2 Al2Te3 + 3 ZrF4 → 4 AlF3 + 3 ZrTe2
Formation energies (kJ/mol): Al2Te3 -272.8; ZrF4 -1918.8; AlF3 -1515.1; ZrTe2 -297.1.
ΔE = 4×(-1515.1) + 3×(-297.1) − 2×(-272.8) − 3×(-1918.8) ≈ -650 ± 70 kJ/mol

2 Sc2S3 + 3 HfSe2 → 2 Sc2Se3 + 3 HfS2
Formation energies (kJ/mol): Sc2S3 -1068.4; HfSe2 -444.5; Sc2Se3 -950.3; HfS2 -515.1.
ΔE = 2×(-950.3) + 3×(-515.1) − 2×(-1068.4) − 3×(-444.5) ≈ 24 ± 60 kJ/mol

3 RbBr + LaI3 → 3 RbI + LaBr3
Formation energies (kJ/mol): RbBr -388.6; LaI3 -673.3; RbI -333.5; LaBr3 -885.0.
ΔE = 3×(-333.5) + 1×(-885.0) − 3×(-388.6) − 1×(-673.3) ≈ -46 ± 7 kJ/mol

Al2O3 + 2 NdBr3 → 2 AlBr3 + Nd2O3
Formation energies (kJ/mol): Al2O3 -1684.9; NdBr3 -841.7; AlBr3 -497.3; Nd2O3 -1806.6.
ΔE = 2×(-497.3) + 1×(-1806.6) − 1×(-1684.9) − 2×(-841.7) ≈ 567 ± 20 kJ/mol

Sc2Te3 + Lu2O3 → Sc2O3 + Lu2Te3
Formation energies (kJ/mol): Sc2Te3 -690.5; Lu2O3 -1917.4; Sc2O3 -1922.5; Lu2Te3 -761.1.
ΔE = 1×(-1922.5) + 1×(-761.1) − 1×(-690.5) − 1×(-1917.4) ≈ -76 ± 30 kJ/mol

La2S3 + Gd2Te3 → La2Te3 + Gd2S3
Formation energies (kJ/mol): La2S3 -1201; Gd2Te3 -791; La2Te3 -882; Gd2S3 -1155.
ΔE = 1×(-882) + 1×(-1155) − 1×(-1201) − 1×(-791) = -45 ± 30 kJ/mol

---

Mixtures of solids and their lowest-energy products at 0 K

BeS + Sb2S3: no products of lower energy found

RuO2 + CO2: no products of lower energy found

Al2S3 + ThS2: no products of lower energy found

In2S3 + Hg: no products of lower energy found

TaF5 + PdF2: no products of lower energy found

FeBr3 + Tm → Fe + TmBr3
Formation energies (kJ/mol): FeBr3 -253.1; Tm 0.0; Fe 0.0; TmBr3 -778.5.
ΔE = 1×(0.0) + 1×(-778.5) − 1×(-253.1) − 1×(0.0) ≈ -525 ± 10 kJ/mol

HfO2 + ZnO: no products of lower energy found

DyI3 + Rh: no products of lower energy found

---

BeS + Rh2S3: no products of lower energy found

TaI5 + RbI: no products of lower energy found

FeI2 + MnI2: no products of lower energy found

ZrS2 + Yb2S3: no products of lower energy found

TcI4 + GaI3: no products of lower energy found

SnF2 + KF ⟶ KSnF3
Formation energies (kcal/mol): SnF2 -163.07; KF -135.77; KSnF3 -309.35.
ΔE = 1×(-309.35) − 1×(-163.07) − 1×(-135.77) ≈ -11 ± 0.8 kcal/mol

Gd2S3 + Cr: no products of lower energy found

IrSe2 + Lu2Se3: no products of lower energy found

Gd2Te3 + 2 Tm ⟶ Gd + GdTe + 2 TmTe
Formation energies (kcal/mol): Gd2Te3 -189.0; Tm 0.0; Gd 0.0; GdTe -72.5; TmTe -73.3.
ΔE = 1×(0.0) + 1×(-72.5) + 2×(-73.3) − 1×(-189.0) − 2×(0.0) ≈ -30 ± 6 kcal/mol

EuCl2 + CCl4 ⟶ CCl3 + EuCl3
Formation energies (kcal/mol): EuCl2 -197; CCl4 -34; CCl3 -26; EuCl3 -222.
ΔE = 1×(-26) + 1×(-222) − 1×(-197) − 1×(-34) = -17 ± 1.3 kcal/mol